## Crystal structures (computed, ±1.2 kcal/mol per atom)

MoMnTc2
Space group Pm (No. 6), 4 atoms in the conventional cell
Cell: a = 2.652 Å, b = 4.311 Å, c = 5.101 Å, β = 101.25 °
Mn ×1 at 0.1357 0.0000 0.0015; neighbours 8 Tc at 2.60–3.13 Å, 4 Mo at 2.65–3.03 Å, 2 Mn at 2.65 Å
Tc ×1 at 0.8748 0.5000 0.2461; neighbours 4 Mo at 2.59–3.11 Å, 4 Mn at 2.65–3.02 Å, 6 Tc at 2.65–3.01 Å
Tc ×1 at 0.6031 0.0000 0.4985; neighbours 4 Mn at 2.60–3.13 Å, 4 Mo at 2.64–3.10 Å, 6 Tc at 2.65–3.01 Å
Mo ×1 at 0.3864 0.5000 0.7540; neighbours 8 Tc at 2.59–3.11 Å, 4 Mn at 2.65–3.03 Å, 2 Mo at 2.65 Å
Volume 57.2 Å³ per formula unit, formation energy 6 kcal/mol

Ti2MoMn
Space group P4/mmm (No. 123), 4 atoms in the conventional cell
Cell: a = 4.394 Å, c = 3.107 Å
Ti ×2 at 0.5000 0.0000 0.5000; neighbours 4 Mo at 2.69 Å, 4 Mn at 2.69 Å, 6 Ti at 3.11 Å
Mn ×1 at 0.0000 0.0000 0.0000; neighbours 8 Ti at 2.69 Å, 2 Mn at 3.11 Å, 4 Mo at 3.11 Å
Mo ×1 at 0.5000 0.5000 0.0000; neighbours 8 Ti at 2.69 Å, 2 Mo at 3.11 Å, 4 Mn at 3.11 Å
Volume 60.0 Å³ per formula unit, formation energy -5 kcal/mol
Same arrangement of atoms: Hf2MnOs, Ta2VMn, Y2IrPt, Sc2RhPd

V2MoMn
Space group P2/m (No. 10), 4 atoms in the conventional cell
Cell: a = 2.631 Å, b = 4.152 Å, c = 4.954 Å, β = 99.46 °
Mn ×1 at 0.5000 0.0000 0.0000; neighbours 8 V at 2.54–2.98 Å, 4 Mo at 2.61–2.99 Å, 2 Mn at 2.63 Å
V ×2 at 0.7519 0.5000 0.7571; neighbours 4 Mn at 2.54–2.98 Å, 6 V at 2.54–3.05 Å, 4 Mo at 2.58–3.00 Å
Mo ×1 at 0.0000 0.0000 0.5000; neighbours 8 V at 2.58–3.00 Å, 4 Mn at 2.61–2.99 Å, 2 Mo at 2.63 Å
Volume 53.4 Å³ per formula unit, formation energy -8 kcal/mol

Mn4N
Space group I4/mmm (No. 139), 10 atoms in the conventional cell
Cell: a = 3.854 Å, c = 7.703 Å
Mn ×4 at 0.5000 0.0000 0.5000; neighbours 2 N at 1.93 Å, 12 Mn at 2.70–2.75 Å
Mn ×4 at 0.0000 0.0000 0.2456; neighbours 1 N at 1.96 Å, 12 Mn at 2.70–2.75 Å
N ×2 at 0.0000 0.0000 0.5000; neighbours 6 Mn at 1.93–1.96 Å
Volume 57.2 Å³ per formula unit, formation energy -21 kcal/mol

MnN
Space group F-43m (No. 216), 8 atoms in the conventional cell
Cell: a = 4.334 Å
Mn ×4 at 0.7500 0.7500 0.2500; neighbours 4 N at 1.88 Å
N ×4 at 0.0000 0.0000 0.0000; neighbours 4 Mn at 1.88 Å
Volume 20.3 Å³ per formula unit, formation energy -10 kcal/mol
Same arrangement of atoms: CrTe, CoO, PdN, BeTe

MnN
Space group P6_3mc (No. 186), 4 atoms in the conventional cell
Cell: a = 3.157 Å, c = 5.190 Å
Mn ×2 at 0.6667 0.3333 0.9986; neighbours 4 N at 1.93 Å
N ×2 at 0.6667 0.3333 0.6236; neighbours 4 Mn at 1.93 Å
Volume 22.4 Å³ per formula unit, formation energy -8 kcal/mol
Same arrangement of atoms: PmH, BBi, GeC, HgS

Mn4N
Space group Pm-3m (No. 221), 5 atoms in the conventional cell
Cell: a = 3.841 Å
Mn ×1 at 0.5000 0.5000 0.5000; neighbours 12 Mn at 2.72 Å
Mn ×3 at 0.0000 0.0000 0.5000; neighbours 2 N at 1.92 Å, 12 Mn at 2.72 Å
N ×1 at 0.0000 0.0000 0.0000; neighbours 6 Mn at 1.92 Å
Volume 56.7 Å³ per formula unit, formation energy -25 kcal/mol
Same arrangement of atoms: Fe4N, Ni4O, Fe4P

Mn2N
Space group Pbcn (No. 60), 12 atoms in the conventional cell
Cell: a = 4.445 Å, b = 5.612 Å, c = 4.858 Å
Mn ×8 at 0.7506 0.8768 0.5837; neighbours 3 N at 1.94–1.99 Å, 12 Mn at 2.74–2.82 Å
N ×4 at 0.0000 0.8668 0.2500; neighbours 6 Mn at 1.94–1.99 Å
Volume 30.3 Å³ per formula unit, formation energy -22 kcal/mol